Crystal structure (calculated, machine-learned potential, ±5 kJ/mol per atom)

Tb3Os4Ge13
Space group Pm-3n (No. 223), 40 atoms in the conventional cell
Cell: a = 8.977 Å
Tb ×6 at 0.0000 0.5000 0.7500; neighbours 12 Ge at 3.17–3.22 Å, 4 Os at 3.17 Å, 2 Tb at 4.49 Å
Ge ×2 at 0.5000 0.5000 0.5000
Ge ×24 at 0.7976 0.3554 0.5000; neighbours 2 Os at 2.47 Å, 1 Ge at 2.60 Å, 3 Tb at 3.17–3.22 Å
Os ×8 at 0.7500 0.2500 0.7500; neighbours 6 Ge at 2.47 Å, 3 Tb at 3.17 Å
Volume 361.8 Å³ per formula unit, formation energy −706 kJ/mol
Same arrangement of atoms: Y3Ru4Ge13, Er3Rh4Ge13, Tm3Co4Ge13, Pr3Ru4Ge13